# Crystal structures (calculated, machine-learned potential, ±1.2 kcal/mol per atom)

Sm4CuSn8
Space group Pmm2 (No. 25), 13 atoms in the conventional cell
Cell: a = 4.332 Å, b = 4.398 Å, c = 17.185 Å
Sm ×1 at 0.0000 0.5000 0.0948; neighbours 10 Sn at 3.19–3.53 Å, 1 Cu at 3.89 Å, 6 Sm at 4.04–4.40 Å
Sm ×1 at 0.0000 0.0000 0.6080; neighbours 10 Sn at 3.14–3.33 Å, 6 Sm at 4.22–4.40 Å
Sm ×1 at 0.5000 0.0000 0.3971; neighbours 10 Sn at 3.30–3.77 Å, 4 Cu at 3.35 Å, 6 Sm at 4.22–4.40 Å
Sm ×1 at 0.5000 0.5000 0.8961; neighbours 10 Sn at 3.15–3.41 Å, 6 Sm at 4.04–4.40 Å
Cu ×1 at 0.0000 0.5000 0.3210; neighbours 5 Sn at 2.48–2.64 Å, 5 Sm at 3.35–3.89 Å
Sn ×1 at 0.0000 0.0000 0.2365; neighbours 2 Cu at 2.64 Å, 4 Sn at 3.09 Å, 4 Sm at 3.28–3.51 Å
Sn ×1 at 0.0000 0.5000 0.7500; neighbours 4 Sn at 3.09 Å, 4 Sm at 3.29–3.32 Å
Sn ×1 at 0.5000 0.5000 0.2358; neighbours 2 Cu at 2.61 Å, 4 Sn at 3.09 Å, 4 Sm at 3.25–3.54 Å
Sn ×1 at 0.5000 0.0000 0.7550; neighbours 4 Sn at 3.09 Å, 4 Sm at 3.27–3.33 Å
Sn ×1 at 0.0000 0.5000 0.4653; neighbours 1 Cu at 2.48 Å, 2 Sn at 2.87 Å, 6 Sm at 3.29 Å
Sn ×1 at 0.0000 0.0000 0.9341; neighbours 2 Sn at 2.92 Å, 6 Sm at 3.15–3.53 Å
Sn ×1 at 0.5000 0.0000 0.0481; neighbours 2 Sn at 2.92 Å, 6 Sm at 3.19–3.41 Å
Sn ×1 at 0.5000 0.5000 0.5751; neighbours 2 Sn at 2.87 Å, 6 Sm at 3.14–3.77 Å
Volume 327.4 Å³ per formula unit, formation energy -211 kcal/mol

SmCuSn
Space group P6_3mc (No. 186), 6 atoms in the conventional cell
Cell: a = 4.521 Å, c = 7.421 Å
Sm ×2 at 0.0000 0.0000 0.9974; neighbours 6 Cu at 2.98–3.46 Å, 6 Sn at 3.11–3.30 Å, 8 Sm at 3.71–4.52 Å
Cu ×2 at 0.3333 0.6667 0.8033; neighbours 4 Sn at 2.67–3.14 Å, 6 Sm at 2.98–3.46 Å
Sn ×2 at 0.6667 0.3333 0.7262; neighbours 4 Cu at 2.67–3.14 Å, 6 Sm at 3.11–3.30 Å
Volume 65.7 Å³ per formula unit, formation energy -50 kcal/mol
Same arrangement of atoms: HfCuGa, NdZnTl, CeZnIn, HoAgSn

Sm2CuTe4
Space group P2_1 (No. 4), 14 atoms in the conventional cell
Cell: a = 6.188 Å, b = 8.246 Å, c = 7.605 Å, β = 90.17 °
Sm ×2 at 0.5017 0.9446 0.7358; neighbours 8 Te at 3.15–3.32 Å, 2 Cu at 3.24–3.35 Å, 4 Sm at 4.41–4.89 Å
Sm ×2 at 0.9964 0.0619 0.2575; neighbours 8 Te at 3.09–3.33 Å, 2 Cu at 3.22–3.68 Å, 4 Sm at 4.41–4.89 Å
Cu ×2 at 0.2975 0.7850 0.0876; neighbours 4 Te at 2.58–2.81 Å, 4 Sm at 3.22–3.68 Å
Te ×2 at 0.4939 0.5869 0.8800; neighbours 2 Cu at 2.58–2.81 Å, 4 Sm at 3.15–3.33 Å
Te ×2 at 0.9921 0.4146 0.1210; neighbours 1 Cu at 2.62 Å, 4 Sm at 3.09–3.32 Å
Te ×2 at 0.2509 0.7529 0.4239; neighbours 1 Cu at 2.59 Å, 2 Te at 3.08–3.10 Å, 4 Sm at 3.21–3.27 Å
Te ×2 at 0.2475 0.2521 0.5723; neighbours 2 Te at 3.08–3.10 Å, 4 Sm at 3.23–3.25 Å
Volume 194.0 Å³ per formula unit, formation energy -203 kcal/mol

SmYCu4
Space group Imm2 (No. 44), 12 atoms in the conventional cell
Cell: a = 4.325 Å, b = 6.850 Å, c = 7.313 Å
Sm ×2 at 0.0000 0.0000 0.4561; neighbours 12 Cu at 2.97–3.13 Å, 6 Y at 3.48–4.80 Å, 2 Sm at 4.32 Å
Y ×2 at 0.5000 0.0000 0.0420; neighbours 12 Cu at 2.96–3.13 Å, 6 Sm at 3.48–4.80 Å, 2 Y at 4.32 Å
Cu ×4 at 0.5000 0.3042 0.3354; neighbours 4 Cu at 2.49–2.68 Å, 3 Y at 2.96–2.99 Å, 3 Sm at 3.08–3.13 Å
Cu ×4 at 0.5000 0.1979 0.6656; neighbours 4 Cu at 2.49–2.71 Å, 3 Sm at 2.97 Å, 3 Y at 3.07–3.13 Å
Volume 108.3 Å³ per formula unit, formation energy -31 kcal/mol

Cu5Sn4
Space group P2_1/c (No. 14), 36 atoms in the conventional cell
Cell: a = 9.828 Å, b = 7.260 Å, c = 9.782 Å, β = 117.43 °
Cu ×4 at 0.5574 0.2260 0.4431; neighbours 4 Cu at 2.55–2.63 Å, 6 Sn at 2.62–2.90 Å
Cu ×4 at 0.6896 0.7455 0.3131; neighbours 4 Cu at 2.53–2.72 Å, 6 Sn at 2.70–2.86 Å
Cu ×4 at 0.8162 0.2748 0.1840; neighbours 3 Cu at 2.55–2.61 Å, 6 Sn at 2.66–2.79 Å
Cu ×4 at 0.9305 0.7562 0.0685; neighbours 3 Cu at 2.53–2.63 Å, 6 Sn at 2.67–2.81 Å
Cu ×4 at 0.6904 0.9107 0.5626; neighbours 6 Cu at 2.61–2.72 Å, 5 Sn at 2.61–2.75 Å
Sn ×4 at 0.5709 0.4028 0.2158; neighbours 8 Cu at 2.62–2.78 Å, 2 Sn at 3.25–3.31 Å
Sn ×4 at 0.6838 0.9486 0.0643; neighbours 7 Cu at 2.61–2.86 Å, 4 Sn at 3.25–3.37 Å
Sn ×4 at 0.8239 0.4150 0.9225; neighbours 7 Cu at 2.62–2.90 Å, 4 Sn at 3.27–3.33 Å
Sn ×4 at 0.9563 0.9060 0.8317; neighbours 7 Cu at 2.66–2.77 Å, 3 Sn at 3.29–3.37 Å
Volume 154.9 Å³ per formula unit, formation energy -14 kcal/mol

Cu3Sn
Space group Pmmn (No. 59), 8 atoms in the conventional cell, origin choice 2
Cell: a = 4.308 Å, b = 5.472 Å, c = 4.739 Å
Cu ×2 at 0.7500 0.2500 0.8092; neighbours 8 Cu at 2.61–2.87 Å, 4 Sn at 2.73 Å
Cu ×4 at 0.2500 0.0015 0.6588; neighbours 8 Cu at 2.61–2.87 Å, 4 Sn at 2.69–2.75 Å
Sn ×2 at 0.7500 0.7500 0.8370; neighbours 12 Cu at 2.69–2.75 Å
Volume 55.9 Å³ per formula unit, formation energy -7 kcal/mol

Cu10Sn3
Space group P6_3/m (No. 176), 26 atoms in the conventional cell
Cell: a = 7.283 Å, c = 7.838 Å
Cu ×4 at 0.3333 0.6667 0.5801; neighbours 8 Cu at 2.54–2.66 Å, 3 Sn at 2.76 Å
Cu ×12 at 0.3293 0.3561 0.4161; neighbours 8 Cu at 2.54–2.83 Å, 4 Sn at 2.63–2.89 Å
Cu ×2 at 0.0000 0.0000 0.5000; neighbours 6 Cu at 2.59 Å, 6 Sn at 2.97 Å
Cu ×2 at 0.3333 0.6667 0.2500; neighbours 8 Cu at 2.59 Å, 3 Sn at 2.64 Å
Sn ×6 at 0.9788 0.2954 0.2500; neighbours 13 Cu at 2.63–2.97 Å
Volume 180.0 Å³ per formula unit, formation energy -20 kcal/mol

Cu3Sn
Space group Cmcm (No. 63), 80 atoms in the conventional cell
Cell: a = 5.474 Å, b = 47.444 Å, c = 4.304 Å
Cu ×4 at 0.5000 0.0687 0.2500; neighbours 8 Cu at 2.63–2.89 Å, 4 Sn at 2.72–2.74 Å
Cu ×4 at 0.5000 0.1691 0.2500; neighbours 8 Cu at 2.61–2.87 Å, 4 Sn at 2.73 Å
Cu ×4 at 0.5000 0.2691 0.2500; neighbours 8 Cu at 2.61–2.88 Å, 4 Sn at 2.73 Å
Cu ×4 at 0.5000 0.3692 0.2500; neighbours 8 Cu at 2.61–2.88 Å, 4 Sn at 2.73 Å
Cu ×4 at 0.5000 0.4690 0.2500; neighbours 8 Cu at 2.58–2.88 Å, 4 Sn at 2.74 Å
Cu ×8 at 0.2381 0.0159 0.2500; neighbours 8 Cu at 2.58–2.89 Å, 4 Sn at 2.72–2.76 Å
Cu ×8 at 0.2493 0.1160 0.2500; neighbours 8 Cu at 2.63–2.87 Å, 4 Sn at 2.69–2.75 Å
Cu ×8 at 0.2484 0.2159 0.2500; neighbours 8 Cu at 2.61–2.88 Å, 4 Sn at 2.69–2.75 Å
Cu ×8 at 0.2484 0.3158 0.2500; neighbours 8 Cu at 2.61–2.88 Å, 4 Sn at 2.69–2.75 Å
Cu ×8 at 0.2474 0.4158 0.2500; neighbours 8 Cu at 2.61–2.88 Å, 4 Sn at 2.69–2.75 Å
Sn ×4 at 0.0000 0.4662 0.2500; neighbours 12 Cu at 2.72–2.76 Å
Sn ×4 at 0.0000 0.3661 0.2500; neighbours 12 Cu at 2.69–2.75 Å
Sn ×4 at 0.0000 0.2663 0.2500; neighbours 12 Cu at 2.69–2.75 Å
Sn ×4 at 0.0000 0.1663 0.2500; neighbours 12 Cu at 2.69–2.75 Å
Sn ×4 at 0.0000 0.0667 0.2500; neighbours 12 Cu at 2.69–2.74 Å
Volume 55.9 Å³ per formula unit, formation energy -7 kcal/mol